Reaction energies between solids at 0 K (computed)

4 B2O3 + Nd2O3 → Nd2B8O15
Formation energies (eV): B2O3 -13.420; Nd2O3 -18.724; Nd2B8O15 -75.348.
ΔE = 1×(-75.348) − 4×(-13.420) − 1×(-18.724) ≈ -2.94 ± 0.4 eV

Ga2S3 + 2 SrS → Sr2Ga2S5
Formation energies (eV): Ga2S3 -4.3367; SrS -4.9708; Sr2Ga2S5 -14.8841.
ΔE = 1×(-14.8841) − 1×(-4.3367) − 2×(-4.9708) ≈ -0.61 ± 0.2 eV

3 Sb2O3 + 2 SO3 → Sb6S2O15
Formation energies (eV): Sb2O3 -7.41; SO3 -4.85; Sb6S2O15 -34.97.
ΔE = 1×(-34.97) − 3×(-7.41) − 2×(-4.85) = -3.04 ± 0.5 eV

HfF4 + HoF3 → HoHfF7
Formation energies (eV): HfF4 -20.12; HoF3 -17.65; HoHfF7 -37.70.
ΔE = 1×(-37.70) − 1×(-20.12) − 1×(-17.65) = 0.07 ± 0.07 eV

2 Bi2O3 + Rb2O → Rb2Bi4O7
Formation energies (eV): Bi2O3 -5.92; Rb2O -3.36; Rb2Bi4O7 -17.75.
ΔE = 1×(-17.75) − 2×(-5.92) − 1×(-3.36) = -2.55 ± 0.2 eV

TiO2 + SO3 → TiSO5
Formation energies (eV): TiO2 -9.833; SO3 -4.853; TiSO5 -15.859.
ΔE = 1×(-15.859) − 1×(-9.833) − 1×(-4.853) ≈ -1.17 ± 0.16 eV


7 Ta2O5 + Pr2O3 = 2 PrTa7O19
Formation energies (eV): Ta2O5 -21.479; Pr2O3 -18.634; PrTa7O19 -86.123.
ΔE = 2×(-86.123) − 7×(-21.479) − 1×(-18.634) ≈ -3.26 ± 0.7 eV

3 Rb2O + Ho2O3 = 2 Rb3HoO3
Formation energies (eV): Rb2O -3.358; Ho2O3 -19.568; Rb3HoO3 -15.141.
ΔE = 2×(-15.141) − 3×(-3.358) − 1×(-19.568) ≈ -0.64 ± 0.2 eV

Ga2S3 + 3 Cr2S3 = 2 Cr3GaS6
Formation energies (eV): Ga2S3 -4.337; Cr2S3 -4.589; Cr3GaS6 -9.150.
ΔE = 2×(-9.150) − 1×(-4.337) − 3×(-4.589) ≈ -0.20 ± 0.5 eV

3 Ta2O5 + In2O3 = 2 InTa3O9
Formation energies (eV): Ta2O5 -21.479; In2O3 -9.625; InTa3O9 -36.644.
ΔE = 2×(-36.644) − 3×(-21.479) − 1×(-9.625) ≈ 0.77 ± 0.4 eV

2 SrI2 + RbI = RbSr2I5
Formation energies (eV): SrI2 -5.88; RbI -3.46; RbSr2I5 -15.39.
ΔE = 1×(-15.39) − 2×(-5.88) − 1×(-3.46) = -0.17 ± 0.06 eV

5 NaF + 2 HfF4 = Na5Hf2F13
Formation energies (eV): NaF -5.973; HfF4 -20.118; Na5Hf2F13 -71.857.
ΔE = 1×(-71.857) − 5×(-5.973) − 2×(-20.118) ≈ -1.76 ± 0.15 eV

3 Tl2S + 7 Al2S3 = 2 Tl3Al7S12
Formation energies (eV): Tl2S -0.8716; Al2S3 -6.6146; Tl3Al7S12 -25.7783.
ΔE = 2×(-25.7783) − 3×(-0.8716) − 7×(-6.6146) ≈ -2.64 ± 0.9 eV

V2O5 + 2 Bi2O3 = Bi4V2O11
Formation energies (eV): V2O5 -16.27; Bi2O3 -5.92; Bi4V2O11 -29.70.
ΔE = 1×(-29.70) − 1×(-16.27) − 2×(-5.92) = -1.59 ± 0.3 eV

Na2O + 2 ZnO = Na2Zn2O3
Formation energies (eV): Na2O -4.291; ZnO -3.652; Na2Zn2O3 -11.956.
ΔE = 1×(-11.956) − 1×(-4.291) − 2×(-3.652) ≈ -0.36 ± 0.12 eV

2 AuF3 + HgF2 = HgAu2F8
Formation energies (eV): AuF3 -3.84; HgF2 -4.62; HgAu2F8 -13.02.
ΔE = 1×(-13.02) − 2×(-3.84) − 1×(-4.62) = -0.72 ± 0.08 eV